# Crystal structures (computed, ±0.05 eV per atom)

### Fe4OF7
Space group P2_1 (No. 4), 24 atoms in the conventional cell
Cell: a = 5.670 Å, b = 4.673 Å, c = 10.699 Å, β = 98.80 °
Fe ×2 at 0.7529 0.0028 0.5058; neighbours 6 F at 1.98–2.12 Å
Fe ×2 at 0.2439 0.9915 0.9900; neighbours 5 F at 1.98–2.19 Å, 1 O at 2.03 Å
Fe ×2 at 0.4786 0.9811 0.7554; neighbours 1 O at 1.80 Å, 5 F at 1.96–2.13 Å
Fe ×2 at 0.9887 0.0128 0.2453; neighbours 1 O at 1.93 Å, 5 F at 2.07–2.14 Å
O ×2 at 0.7620 0.3063 0.1820; neighbours 3 Fe at 1.80–2.03 Å
F ×2 at 0.2791 0.2943 0.6699; neighbours 3 Fe at 1.99–2.14 Å
F ×2 at 0.5315 0.3054 0.4186; neighbours 3 Fe at 2.02–2.12 Å
F ×2 at 0.0258 0.3075 0.9273; neighbours 3 Fe at 1.98–2.07 Å
F ×2 at 0.2727 0.2098 0.1725; neighbours 3 Fe at 1.96–2.19 Å
F ×2 at 0.0361 0.1818 0.4297; neighbours 3 Fe at 1.98–2.10 Å
F ×2 at 0.5305 0.2092 0.9155; neighbours 3 Fe at 2.00–2.17 Å
F ×2 at 0.7608 0.1975 0.6835; neighbours 3 Fe at 2.10–2.13 Å
Volume 140.1 Å³ per formula unit, formation energy -28.04 eV per formula unit

### Fe7Ni5P4
Space group P1 (No. 1), 16 atoms in the conventional cell
Cell: a = 4.404 Å, b = 6.702 Å, c = 6.708 Å, α = 83.74 °, β = 71.16 °, γ = 71.15 °
Fe ×1 at 0.6998 0.9692 0.1835; neighbours 2 P at 2.31–2.37 Å, 7 Fe at 2.38–3.48 Å, 6 Ni at 2.48–2.87 Å
Fe ×1 at 0.8476 0.0302 0.8140; neighbours 2 P at 2.29–2.37 Å, 7 Fe at 2.38–2.92 Å, 5 Ni at 2.50–2.82 Å
Fe ×1 at 0.3375 0.8124 0.9685; neighbours 2 P at 2.29–2.37 Å, 8 Fe at 2.38–3.44 Å, 5 Ni at 2.49–2.82 Å
Fe ×1 at 0.1219 0.1825 0.0267; neighbours 2 P at 2.28–2.40 Å, 7 Fe at 2.38–3.49 Å, 6 Ni at 2.50–2.79 Å
Fe ×1 at 0.3742 0.6693 0.6067; neighbours 4 P at 2.29 Å, 4 Ni at 2.53–2.63 Å, 7 Fe at 2.64–3.48 Å
Fe ×1 at 0.0131 0.6065 0.3304; neighbours 4 P at 2.28–2.31 Å, 5 Ni at 2.53–3.01 Å, 6 Fe at 2.54–3.49 Å
Fe ×1 at 0.9454 0.3961 0.6727; neighbours 4 P at 2.28–2.34 Å, 5 Ni at 2.52–3.03 Å, 6 Fe at 2.54–3.44 Å
Ni ×1 at 0.0865 0.9534 0.3886; neighbours 3 P at 2.19–2.37 Å, 7 Fe at 2.48–2.82 Å, 3 Ni at 2.60–2.71 Å
Ni ×1 at 0.4220 0.0509 0.6082; neighbours 3 P at 2.21–2.33 Å, 7 Fe at 2.50–2.79 Å, 3 Ni at 2.53–2.71 Å
Ni ×1 at 0.9627 0.6079 0.9547; neighbours 3 P at 2.21–2.37 Å, 8 Fe at 2.49–2.82 Å, 2 Ni at 2.66–2.68 Å
Ni ×1 at 0.5257 0.3890 0.0518; neighbours 3 P at 2.21–2.36 Å, 7 Fe at 2.50–2.79 Å, 3 Ni at 2.52–2.68 Å
Ni ×1 at 0.6647 0.3299 0.3941; neighbours 4 P at 2.27–2.32 Å, 3 Ni at 2.52–2.60 Å, 7 Fe at 2.55–3.03 Å
P ×1 at 0.2285 0.2439 0.3398; neighbours 5 Ni at 2.19–2.33 Å, 4 Fe at 2.31–2.40 Å
P ×1 at 0.8046 0.7573 0.6580; neighbours 3 Ni at 2.21–2.37 Å, 6 Fe at 2.29–2.37 Å
P ×1 at 0.5304 0.6611 0.2453; neighbours 4 Ni at 2.21–2.36 Å, 5 Fe at 2.28–2.37 Å
P ×1 at 0.4355 0.3404 0.7570; neighbours 4 Ni at 2.21–2.37 Å, 5 Fe at 2.28–2.37 Å
Volume 177.3 Å³ per formula unit, formation energy -5.93 eV per formula unit

### Li3CoMnO5
Space group Cm (No. 8), 40 atoms in the conventional cell
Cell: a = 20.333 Å, b = 2.804 Å, c = 5.745 Å, β = 97.25 °
Li ×2 at 0.4979 0.5000 0.5005; neighbours 6 O at 2.02–2.11 Å
Li ×2 at 0.1141 0.5000 0.3169; neighbours 6 O at 1.88–2.39 Å
Li ×2 at 0.3941 0.0000 0.6911; neighbours 6 O at 1.89–2.16 Å
Li ×2 at 0.2927 0.5000 0.8790; neighbours 6 O at 2.04–2.27 Å
Li ×2 at 0.2049 0.0000 0.1084; neighbours 6 O at 1.97–2.25 Å
Li ×2 at 0.2042 0.0000 0.5942; neighbours 6 O at 1.95–2.16 Å
Mn ×2 at 0.4980 0.5000 0.0030; neighbours 6 O at 1.89–1.93 Å, 2 Mn at 2.80 Å
Mn ×2 at 0.1047 0.5000 0.7982; neighbours 6 O at 1.74–2.10 Å, 2 Mn at 2.80 Å
Co ×2 at 0.2981 0.5000 0.4003; neighbours 6 O at 1.83–1.99 Å
Co ×2 at 0.3985 0.0000 0.2010; neighbours 6 O at 1.87–1.97 Å
O ×2 at 0.4960 0.0000 0.2306; neighbours 2 Mn at 1.92 Å, 1 Co at 1.97 Å, 3 Li at 2.09–2.39 Å
O ×2 at 0.0936 0.0000 0.0300; neighbours 3 Mn at 1.93–1.97 Å, 3 Li at 2.16–2.25 Å
O ×2 at 0.3964 0.5000 0.4230; neighbours 3 Co at 1.90–1.99 Å, 3 Li at 2.06–2.09 Å
O ×2 at 0.3005 0.0000 0.6259; neighbours 4 Li at 1.89–2.04 Å, 2 Co at 1.91 Å
O ×2 at 0.1907 0.5000 0.8498; neighbours 1 Mn at 1.74 Å, 5 Li at 2.04–2.07 Å
O ×2 at 0.0008 0.5000 0.7758; neighbours 3 Mn at 1.92–2.10 Å, 3 Li at 2.11–2.16 Å
O ×2 at 0.0975 0.0000 0.5765; neighbours 2 Mn at 1.89 Å, 4 Li at 2.02–2.16 Å
O ×2 at 0.4045 0.5000 0.9732; neighbours 1 Mn at 1.89 Å, 2 Co at 1.93 Å, 3 Li at 2.13–2.27 Å
O ×2 at 0.3057 0.0000 0.1718; neighbours 3 Co at 1.87–1.94 Å, 3 Li at 2.04–2.18 Å
O ×2 at 0.2073 0.5000 0.3509; neighbours 1 Co at 1.83 Å, 5 Li at 1.88–1.99 Å
Volume 81.2 Å³ per formula unit, formation energy -19.39 eV per formula unit

### Na9Ca4Nb8Si3P15O72
Space group P1 (No. 1), 111 atoms in the conventional cell
Cell: a = 8.755 Å, b = 8.782 Å, c = 22.225 Å, α = 89.92 °, β = 89.78 °, γ = 60.42 °
Na: neighbours 5 to 8 O at 2.24–3.01 Å
Ca: neighbours 6 O at 2.15–2.37 Å
Nb: neighbours 6 O at 1.84–2.10 Å
Si: neighbours 4 O at 1.55–1.70 Å
P: neighbours 4 O at 1.47–1.62 Å
O: neighbours 0 to 1 P at 1.47–1.62 Å, 0 to 1 Ca at 2.15–2.37 Å, 0 to 2 Na at 2.24–3.01 Å, 0 to 1 Nb at 1.84–2.10 Å, 0 to 1 Si at 1.55–1.70 Å
Volume 1485.9 Å³ per formula unit, formation energy -304.23 eV per formula unit

### ZnFeO3
Space group C2/c (No. 15), 40 atoms in the conventional cell
Cell: a = 9.463 Å, b = 8.705 Å, c = 5.145 Å, β = 96.15 °
Zn ×8 at 0.6869 0.0994 0.7899; neighbours 4 O at 1.91–1.97 Å
Fe ×4 at 0.5000 0.4123 0.7500; neighbours 6 O at 1.94–2.05 Å
Fe ×4 at 0.5000 0.7652 0.7500; neighbours 6 O at 1.77–1.98 Å
O ×8 at 0.8919 0.0923 0.8827; neighbours 1 Zn at 1.95 Å, 3 Fe at 1.98–2.05 Å
O ×8 at 0.6037 0.2600 0.5710; neighbours 2 Fe at 1.84–1.94 Å, 1 Zn at 1.91 Å
O ×8 at 0.6210 0.1001 0.1403; neighbours 1 Fe at 1.77 Å, 2 Zn at 1.97 Å
Volume 52.7 Å³ per formula unit, formation energy -7.31 eV per formula unit

### Na4GaNbSi3O12
Space group R3c (No. 161), 126 atoms in the conventional cell
Cell: a = 8.930 Å, c = 21.530 Å
Na ×18 at 0.9671 0.6771 0.9112; neighbours 7 O at 2.37–2.98 Å
Na ×6 at 0.6667 0.3333 0.8291; neighbours 6 O at 2.34–2.48 Å
Nb ×6 at 0.6667 0.3333 0.9786; neighbours 6 O at 1.91–2.02 Å
Ga ×6 at 0.6667 0.3333 0.6880; neighbours 6 O at 1.92–2.04 Å
Si ×18 at 0.6264 0.6696 0.9195; neighbours 4 O at 1.59–1.66 Å
O ×18 at 0.8650 0.3530 0.6461; neighbours 1 Si at 1.59 Å, 1 Ga at 1.92 Å, 1 Na at 2.37 Å
O ×18 at 0.4726 0.3114 0.0242; neighbours 1 Si at 1.66 Å, 1 Nb at 1.91 Å, 2 Na at 2.74–2.98 Å
O ×18 at 0.6855 0.1684 0.7486; neighbours 1 Si at 1.60 Å, 1 Ga at 2.04 Å, 3 Na at 2.34–2.39 Å
O ×18 at 0.6385 0.4920 0.9186; neighbours 1 Si at 1.64 Å, 1 Nb at 2.02 Å, 3 Na at 2.48–2.55 Å
Volume 247.8 Å³ per formula unit, formation energy -57.26 eV per formula unit
Same arrangement of atoms: Na4ZnGaP3O12, Na4MgScP3O12, Na4ZnScP3O12, Na4ScTaSi3O12